# Relaxed crystal structures (computed, from a machine-learned potential, ±0.7 kcal/mol per atom)

### Pd13Te3
Space group Fd-3m (No. 227), 128 atoms in the conventional cell, origin choice 2
Cell: a = 12.626 Å
Te ×8 at 0.3750 0.8750 0.8750
Te ×16 at 0.5000 0.7500 0.2500
Pd ×32 at 0.2597 0.7597 0.7597
Pd ×8 at 0.8750 0.8750 0.8750
Pd ×48 at 0.3750 0.8750 0.1371
Pd ×16 at 0.5000 0.0000 0.0000
Volume 251.6 Å³ per formula unit, formation energy -101 kcal/mol

### Pd4Te
Space group F-43m (No. 216), 100 atoms in the conventional cell
Cell: a = 12.242 Å
Te ×4 at 0.0000 0.0000 0.0000
Te ×16 at 0.1215 0.1215 0.3785
Pd ×16 at 0.3831 0.3831 0.1169
Pd ×16 at 0.3314 0.3314 0.6686
Pd ×24 at 0.2500 0.2500 0.0110
Pd ×24 at 0.5000 0.5000 0.7416
Volume 91.7 Å³ per formula unit, formation energy 2 kcal/mol